Crystal structures (calculated, machine-learned potential, ±0.7 kcal/mol per atom)

### NaCoO2
Space group R3m (No. 160), 12 atoms in the conventional cell
Cell: a = 2.860 Å, c = 15.860 Å
Na ×3; neighbours 6 O at 2.30–2.37 Å
Co ×3; neighbours 6 O at 1.93 Å
O ×3; neighbours 3 Co at 1.93 Å, 3 Na at 2.37 Å
O ×3; neighbours 3 Co at 1.93 Å, 3 Na at 2.30 Å
Volume 37.4 Å³ per formula unit, formation energy -144 kcal/mol

### Na2CoO3
Space group P2_1/c (No. 14), 24 atoms in the conventional cell
Cell: a = 4.875 Å, b = 9.810 Å, c = 6.369 Å, β = 91.44 °
Na ×4; neighbours 6 O at 2.32–2.53 Å
Na ×4; neighbours 6 O at 2.31–2.61 Å
Co ×4; neighbours 4 O at 1.69–1.90 Å
O ×4; neighbours 2 Co at 1.84–1.90 Å, 3 Na at 2.40–2.61 Å
O ×4; neighbours 1 Co at 1.73 Å, 5 Na at 2.32–2.56 Å
O ×4; neighbours 1 Co at 1.69 Å, 4 Na at 2.31–2.53 Å
Volume 76.1 Å³ per formula unit, formation energy -188 kcal/mol

### NaCoO2
Space group P2_1/m (No. 11), 16 atoms in the conventional cell
Cell: a = 6.223 Å, b = 2.825 Å, c = 9.131 Å, β = 90.56 °
Na ×2; neighbours 6 O at 2.29–2.40 Å
Na ×2; neighbours 6 O at 2.26–2.37 Å
Co ×2; neighbours 6 O at 1.89–1.97 Å
Co ×2; neighbours 5 O at 1.88–2.20 Å
O ×2; neighbours 4 Co at 1.93–2.20 Å, 2 Na at 2.34 Å
O ×2; neighbours 3 Co at 1.90–1.94 Å, 2 Na at 2.35 Å
O ×2; neighbours 2 Co at 1.89 Å, 4 Na at 2.26–2.29 Å
O ×2; neighbours 2 Co at 1.88 Å, 4 Na at 2.34–2.40 Å
Volume 40.1 Å³ per formula unit, formation energy -136 kcal/mol